# Relaxed crystal structure (computed, ±0.7 kcal/mol per atom)

LiInNb3Cl9
Space group P-1 (No. 2), 28 atoms in the conventional cell
Cell: a = 9.167 Å, b = 9.195 Å, c = 9.217 Å, α = 119.21 °, β = 105.12 °, γ = 96.59 °
Li ×2 at 0.6164 0.0495 0.1889
Nb ×2 at 0.1416 0.5727 0.2514
Nb ×2 at 0.1350 0.3433 0.8915
Nb ×2 at 0.8563 0.2955 0.9782
In ×2 at 0.3387 0.2690 0.4865
Cl ×2 at 0.0025 0.6541 0.7288
Cl ×2 at 0.6741 0.5992 0.8301
Cl ×2 at 0.3309 0.9686 0.0577
Cl ×2 at 0.9898 0.0749 0.8479
Cl ×2 at 0.0080 0.7682 0.4229
Cl ×2 at 0.6694 0.3378 0.4331
Cl ×2 at 0.3277 0.5575 0.9005
Cl ×2 at 0.3048 0.1521 0.7501
Cl ×2 at 0.6645 0.1705 0.6754
Volume 313.5 Å³ per formula unit, formation energy -491 kcal/mol